## Crystal structures (computed, from a machine-learned potential, ±5 kJ/mol per atom)

### LaMnNi3Al
Space group P-6m2 (No. 187), 6 atoms in the conventional cell
Cell: a = 5.307 Å, c = 3.888 Å
La ×1 at 0.0000 0.0000 0.0000; neighbours 3 Al at 3.06 Å, 3 Mn at 3.06 Å, 12 Ni at 3.29 Å, 2 La at 3.89 Å
Mn ×1 at 0.6667 0.3333 0.0000; neighbours 6 Ni at 2.48 Å, 3 Al at 3.06 Å, 3 La at 3.06 Å
Al ×1 at 0.3333 0.6667 0.0000; neighbours 6 Ni at 2.47 Å, 3 La at 3.06 Å, 3 Mn at 3.06 Å
Ni ×3 at 0.4990 0.9980 0.5000; neighbours 2 Al at 2.47 Å, 2 Mn at 2.48 Å, 4 Ni at 2.64–2.67 Å, 4 La at 3.29 Å
Volume 94.8 Å³ per formula unit, formation energy -211 kJ/mol
Same arrangement of atoms: LaNi3CuAl

### La3MnAlS7
Space group P6_3 (No. 173), 24 atoms in the conventional cell
Cell: a = 10.211 Å, c = 5.980 Å
La ×6 at 0.3747 0.2379 0.7331; neighbours 8 S at 2.85–3.39 Å
Mn ×2 at 0.0000 0.0000 0.5053; neighbours 6 S at 2.58–2.62 Å
Al ×2 at 0.6667 0.3333 0.1526; neighbours 4 S at 2.20–2.25 Å
S ×2 at 0.6667 0.3333 0.5207; neighbours 1 Al at 2.20 Å, 3 La at 2.92 Å
S ×6 at 0.2375 0.1503 0.2613; neighbours 2 Mn at 2.58–2.62 Å, 4 La at 2.94–3.39 Å
S ×6 at 0.5178 0.1025 0.0068; neighbours 1 Al at 2.25 Å, 3 La at 2.85–3.00 Å
Volume 270.0 Å³ per formula unit, formation energy -2395 kJ/mol
Same arrangement of atoms: BeLa3ScS7, BeLa3LuS7, Sm3MnGaS7, Sm3MnAlS7

### La12Mn3Al4Se28
Space group P1 (No. 1), 47 atoms in the conventional cell
Cell: a = 10.557 Å, b = 12.264 Å, c = 12.267 Å, α = 96.32 °, β = 115.48 °, γ = 115.49 °
La ×1 at 0.8373 0.2130 0.0702; neighbours 8 Se at 3.01–3.84 Å
La ×1 at 0.3264 0.6982 0.5589; neighbours 8 Se at 2.96–3.43 Å
La ×1 at 0.6729 0.4378 0.8102; neighbours 8 Se at 2.99–3.36 Å
La ×1 at 0.1891 0.9579 0.3341; neighbours 8 Se at 3.00–3.91 Å
La ×1 at 0.4025 0.2577 0.0284; neighbours 8 Se at 3.00–3.84 Å
La ×1 at 0.8808 0.7444 0.5078; neighbours 8 Se at 2.99–3.41 Å
La ×1 at 0.1861 0.8084 0.9545; neighbours 8 Se at 2.96–3.36 Å
La ×1 at 0.6838 0.3168 0.4544; neighbours 8 Se at 2.99–3.54 Å
La ×1 at 0.3387 0.5691 0.2014; neighbours 8 Se at 2.98–3.55 Å
La ×1 at 0.8402 0.0704 0.6929; neighbours 8 Se at 2.95–3.35 Å
La ×1 at 0.6211 0.7641 0.9968; neighbours 8 Se at 2.96–3.35 Å
La ×1 at 0.1312 0.2727 0.5004; neighbours 8 Se at 2.98–3.56 Å
Mn ×1 at 0.2669 0.2681 0.2682; neighbours 6 Se at 2.63–2.92 Å
Mn ×1 at 0.7367 0.7356 0.7355; neighbours 6 Se at 2.53–2.57 Å
Mn ×1 at 0.0059 0.0056 0.0062; neighbours 6 Se at 2.63–2.82 Å
Al ×1 at 0.6771 0.0111 0.3413; neighbours 4 Se at 2.33–2.38 Å
Al ×1 at 0.1754 0.5082 0.8446; neighbours 4 Se at 2.33–2.38 Å
Al ×1 at 0.4214 0.0897 0.7608; neighbours 4 Se at 2.33–2.38 Å
Al ×1 at 0.9301 0.5945 0.2576; neighbours 4 Se at 2.33–2.38 Å
Se ×1 at 0.9897 0.3260 0.6545; neighbours 1 Al at 2.33 Å, 3 La at 3.04 Å
Se ×1 at 0.4903 0.8208 0.1587; neighbours 1 Al at 2.33 Å, 3 La at 3.03 Å
Se ×1 at 0.2363 0.9009 0.5769; neighbours 1 Al at 2.33 Å, 3 La at 3.02–3.04 Å
Se ×1 at 0.7414 0.4111 0.0687; neighbours 1 Al at 2.33 Å, 3 La at 3.01–3.02 Å
Se ×1 at 0.9145 0.0087 0.4864; neighbours 1 Al at 2.38 Å, 3 La at 2.98–3.16 Å
Se ×1 at 0.4098 0.5069 0.9925; neighbours 1 Al at 2.36 Å, 3 La at 2.96–3.11 Å
Se ×1 at 0.7791 0.2034 0.2978; neighbours 1 Al at 2.37 Å, 3 La at 2.99–3.11 Å
Se ×1 at 0.2774 0.6984 0.7951; neighbours 1 Al at 2.38 Å, 3 La at 2.96–3.15 Å
Se ×1 at 0.5589 0.0417 0.4595; neighbours 1 Al at 2.37 Å, 3 La at 2.95–3.11 Å
Se ×1 at 0.0521 0.5334 0.9604; neighbours 1 Al at 2.38 Å, 3 La at 2.99–3.15 Å
Se ×1 at 0.3303 0.2372 0.7598; neighbours 1 Al at 2.38 Å, 3 La at 3.00–3.17 Å
Se ×1 at 0.8412 0.7425 0.2511; neighbours 1 Al at 2.37 Å, 3 La at 2.99–3.11 Å
Se ×1 at 0.4670 0.0460 0.9532; neighbours 1 Al at 2.37 Å, 3 La at 3.03–3.15 Å
Se ×1 at 0.9644 0.5452 0.4473; neighbours 1 Al at 2.38 Å, 3 La at 2.96–3.12 Å
Se ×1 at 0.6879 0.1992 0.7890; neighbours 1 Al at 2.38 Å, 3 La at 2.99–3.14 Å
Se ×1 at 0.1964 0.7158 0.2870; neighbours 1 Al at 2.38 Å, 3 La at 3.00–3.14 Å
Se ×1 at 0.6030 0.7528 0.5153; neighbours 1 Mn at 2.54 Å, 4 La at 3.00–3.35 Å
Se ×1 at 0.0893 0.2377 0.9961; neighbours 2 Mn at 2.63–2.92 Å, 4 La at 3.05–3.55 Å
Se ×1 at 0.9502 0.0441 0.1922; neighbours 2 Mn at 2.63–2.91 Å, 4 La at 3.04–3.56 Å
Se ×1 at 0.4728 0.5585 0.7082; neighbours 1 Mn at 2.53 Å, 4 La at 3.01–3.35 Å
Se ×1 at 0.3123 0.0707 0.1655; neighbours 2 Mn at 2.63–2.92 Å, 4 La at 3.05–3.54 Å
Se ×1 at 0.8273 0.5903 0.6763; neighbours 1 Mn at 2.53 Å, 4 La at 3.02–3.36 Å
Se ×1 at 0.3993 0.2466 0.4964; neighbours 1 Mn at 2.64 Å, 4 La at 3.00–3.36 Å
Se ×1 at 0.8795 0.7413 0.9668; neighbours 2 Mn at 2.55–2.81 Å, 4 La at 3.03–3.91 Å
Se ×1 at 0.0142 0.9243 0.7865; neighbours 2 Mn at 2.57–2.82 Å, 4 La at 3.03–3.84 Å
Se ×1 at 0.5409 0.4466 0.2926; neighbours 1 Mn at 2.63 Å, 4 La at 2.99–3.41 Å
Se ×1 at 0.6750 0.8999 0.8115; neighbours 2 Mn at 2.57–2.80 Å, 4 La at 3.04–3.84 Å
Se ×1 at 0.1666 0.4177 0.3211; neighbours 1 Mn at 2.63 Å, 4 La at 2.98–3.43 Å
Volume 1206.4 Å³ per formula unit, formation energy -8368 kJ/mol

### La13Al12Si18N39O15
Space group R3m (No. 160), 291 atoms in the conventional cell
Cell: a = 18.999 Å, c = 11.645 Å
La ×18 at 0.7232 0.7053 0.6977; neighbours 4 O at 2.42–2.93 Å, 6 N at 2.58–3.25 Å
La ×9 at 0.2861 0.1431 0.4666; neighbours 5 O at 2.45–3.23 Å, 5 N at 2.61–2.91 Å
La ×9 at 0.1095 0.2190 0.4727; neighbours 4 O at 2.50–3.14 Å, 6 N at 2.52–3.05 Å
La ×3 at 0.0000 0.0000 0.8916; neighbours 9 N at 2.78–3.46 Å
Al ×18 at 0.4495 0.3041 0.3055; neighbours 1 O at 1.80 Å, 3 N at 1.81–1.84 Å
Al ×9 at 0.1087 0.0544 0.3017; neighbours 1 O at 1.80 Å, 3 N at 1.83–1.90 Å
Al ×9 at 0.0844 0.1687 0.7534; neighbours 4 N at 1.75–1.88 Å
Si ×9 at 0.1005 0.2009 0.2039; neighbours 4 N at 1.70–1.73 Å
Si ×18 at 0.6202 0.5411 0.5409; neighbours 1 O at 1.66 Å, 3 N at 1.72–1.75 Å
Si ×9 at 0.1061 0.0531 0.5929; neighbours 1 O at 1.64 Å, 3 N at 1.72 Å
Si ×9 at 0.1808 0.3615 0.6623; neighbours 4 N at 1.66–1.75 Å
Si ×9 at 0.1965 0.0982 0.8029; neighbours 4 N at 1.69–1.72 Å
N ×18 at 0.1992 0.2515 0.2554; neighbours 2 Si at 1.72 Å, 3 La at 2.58–2.94 Å
N ×9 at 0.2205 0.1103 0.2618; neighbours 2 Si at 1.75 Å, 1 Al at 1.90 Å, 1 La at 2.62 Å
N ×9 at 0.0533 0.1066 0.2640; neighbours 1 Si at 1.70 Å, 2 Al at 1.83 Å, 1 La at 3.05 Å
N ×9 at 0.4480 0.2240 0.3916; neighbours 1 Si at 1.72 Å, 2 Al at 1.81 Å, 1 La at 2.80 Å
N ×18 at 0.4611 0.3898 0.3931; neighbours 2 Si at 1.73–1.75 Å, 1 Al at 1.84 Å, 1 La at 2.64 Å
N ×9 at 0.1861 0.3723 0.5138; neighbours 2 Si at 1.69–1.74 Å, 3 La at 2.57–3.01 Å
N ×18 at 0.8558 0.8554 0.8523; neighbours 1 Si at 1.71 Å, 2 Al at 1.84 Å, 2 La at 2.78–3.25 Å
N ×9 at 0.0485 0.0970 0.6282; neighbours 2 Si at 1.73 Å, 1 Al at 1.88 Å, 2 La at 2.70–3.46 Å
N ×9 at 0.1309 0.2618 0.6808; neighbours 1 Si at 1.66 Å, 1 Al at 1.75 Å, 3 La at 2.52–2.99 Å
N ×9 at 0.2006 0.1003 0.6552; neighbours 2 Si at 1.72 Å, 3 La at 2.61–2.95 Å
O ×18 at 0.2533 0.2508 0.4983; neighbours 4 La at 2.42–2.53 Å
O ×18 at 0.3969 0.4113 0.5883; neighbours 1 Si at 1.66 Å, 1 Al at 1.80 Å, 3 La at 2.64–3.23 Å
O ×9 at 0.1243 0.0622 0.4547; neighbours 1 Si at 1.64 Å, 1 Al at 1.80 Å, 3 La at 2.67–3.14 Å
Volume 1213.4 Å³ per formula unit, formation energy -18844 kJ/mol

### LaAl2Si5N9O
Space group Pc (No. 7), 72 atoms in the conventional cell
Cell: a = 9.092 Å, b = 9.305 Å, c = 9.707 Å, β = 90.09 °
La ×2 at 0.8698 0.1510 0.3952; neighbours 2 O at 2.40–2.65 Å, 7 N at 2.56–2.96 Å
La ×2 at 0.6235 0.3507 0.3992; neighbours 9 N at 2.27–2.91 Å, 2 Si at 2.79–3.02 Å
Al ×2 at 0.0626 0.6662 0.6773; neighbours 3 N at 1.76–1.90 Å, 1 O at 1.88 Å
Al ×2 at 0.2493 0.2518 0.9085; neighbours 4 N at 1.83–1.95 Å
Al ×2 at 0.7512 0.7526 0.5638; neighbours 4 N at 1.88–1.95 Å
Al ×2 at 0.0083 0.0240 0.0966; neighbours 2 O at 1.77 Å, 2 N at 1.86–1.88 Å
Si ×2 at 0.0116 0.5181 0.4189; neighbours 4 N at 1.71–1.79 Å
Si ×2 at 0.1895 0.9609 0.8389; neighbours 2 O at 1.65–1.72 Å, 2 N at 1.69 Å
Si ×2 at 0.3154 0.5432 0.8440; neighbours 4 N at 1.69–1.84 Å, 1 La at 3.02 Å
Si ×2 at 0.4408 0.8287 0.6751; neighbours 4 N at 1.71–1.78 Å
Si ×2 at 0.4927 0.9812 0.4165; neighbours 4 N at 1.74–1.77 Å
Si ×2 at 0.4970 0.5323 0.5940; neighbours 4 N at 1.68–1.82 Å, 1 La at 2.79 Å
Si ×2 at 0.5461 0.6807 0.3176; neighbours 4 N at 1.70–1.79 Å
Si ×2 at 0.6712 0.0509 0.6659; neighbours 4 N at 1.72–1.77 Å
Si ×2 at 0.8261 0.5421 0.1678; neighbours 4 N at 1.72–1.79 Å
Si ×2 at 0.9484 0.1860 0.8193; neighbours 4 N at 1.73–1.79 Å
N ×2 at 0.1200 0.6367 0.5066; neighbours 1 Si at 1.71 Å, 2 Al at 1.76–1.83 Å
N ×2 at 0.1310 0.8712 0.3029; neighbours 2 Si at 1.69–1.75 Å, 1 Al at 1.87 Å
N ×2 at 0.1355 0.5863 0.8302; neighbours 2 Si at 1.69–1.72 Å, 1 Al at 1.79 Å
N ×2 at 0.3685 0.0812 0.3164; neighbours 3 Si at 1.69–1.76 Å
N ×2 at 0.3664 0.6310 0.3052; neighbours 2 Si at 1.70–1.73 Å, 1 Al at 1.83 Å
N ×2 at 0.3776 0.1266 0.0151; neighbours 2 Si at 1.71–1.74 Å, 1 Al at 1.95 Å
N ×2 at 0.4051 0.5838 0.9927; neighbours 2 Si at 1.68–1.70 Å, 1 La at 2.27 Å
N ×2 at 0.4150 0.6457 0.7122; neighbours 3 Si at 1.73–1.84 Å, 1 La at 2.62 Å
N ×2 at 0.5805 0.1370 0.7994; neighbours 3 Si at 1.73–1.77 Å
N ×2 at 0.6189 0.0924 0.5004; neighbours 2 Si at 1.72–1.75 Å, 2 La at 2.56–2.60 Å
N ×2 at 0.6122 0.6305 0.4814; neighbours 2 Si at 1.76 Å, 1 Al at 1.88 Å, 1 La at 2.72 Å
N ×2 at 0.6325 0.1342 0.1903; neighbours 2 Si at 1.77 Å, 1 Al at 1.95 Å, 2 La at 2.86–2.94 Å
N ×2 at 0.6325 0.5726 0.1880; neighbours 3 Si at 1.79–1.82 Å, 2 La at 2.89–2.91 Å
N ×2 at 0.8618 0.0819 0.6873; neighbours 2 Si at 1.77–1.79 Å, 1 Al at 1.88 Å, 2 La at 2.91–2.96 Å
N ×2 at 0.8562 0.6429 0.6958; neighbours 1 Si at 1.76 Å, 2 Al at 1.90 Å, 2 La at 2.73–2.90 Å
N ×2 at 0.8853 0.1240 0.9770; neighbours 1 Si at 1.73 Å, 2 Al at 1.86–1.88 Å, 1 La at 2.68 Å
N ×2 at 0.8816 0.5911 0.0050; neighbours 2 Si at 1.72–1.77 Å, 2 La at 2.62 Å
N ×2 at 0.9152 0.6320 0.3002; neighbours 3 Si at 1.73–1.79 Å
O ×2 at 0.0921 0.1388 0.2200; neighbours 1 Si at 1.72 Å, 2 Al at 1.78–1.88 Å, 1 La at 2.65 Å
O ×2 at 0.1087 0.0883 0.4829; neighbours 1 Si at 1.65 Å, 1 Al at 1.77 Å, 1 La at 2.40 Å
Volume 205.3 Å³ per formula unit, formation energy -2493 kJ/mol

### Na3LaAlP3O12
Space group P1 (No. 1), 120 atoms in the conventional cell
Cell: a = 8.831 Å, b = 8.831 Å, c = 21.852 Å, α = 91.15 °, β = 90.17 °, γ = 119.53 °
Na: neighbours 5 to 9 O at 2.11–3.03 Å
La: neighbours 7 to 9 O at 2.33–3.41 Å
Al: neighbours 4 to 6 O at 1.74–2.07 Å
P: neighbours 4 O at 1.49–1.58 Å
O: neighbours 1 P at 1.49–1.58 Å, 0 to 2 La at 2.33–3.41 Å, 0 to 3 Na at 2.11–3.03 Å, 0 to 1 Al at 1.74–2.07 Å
Volume 247.0 Å³ per formula unit, formation energy -5579 kJ/mol